# Crystal structures (computed, ±0.05 eV per atom)

AgHoSe2
Space group P1 (No. 1), 8 atoms in the conventional cell
Cell: a = 5.599 Å, b = 5.610 Å, c = 7.249 Å, α = 112.41 °, β = 112.52 °, γ = 90.03 °
Ho ×1; neighbours 6 Se at 2.79–2.86 Å
Ho ×1; neighbours 6 Se at 2.79–2.85 Å
Ag ×1; neighbours 5 Se at 2.76–3.01 Å
Ag ×1; neighbours 5 Se at 2.74–3.04 Å
Se ×1; neighbours 3 Ho at 2.79–2.85 Å, 3 Ag at 2.82–2.84 Å
Se ×1; neighbours 2 Ag at 2.74–3.04 Å, 3 Ho at 2.81 Å
Se ×1; neighbours 3 Ho at 2.79–2.86 Å, 3 Ag at 2.80–2.85 Å
Se ×1; neighbours 2 Ag at 2.76–3.01 Å, 3 Ho at 2.81–2.83 Å
Volume 95.8 Å³ per formula unit, formation energy -5.62 eV per formula unit

HoAgSn
Space group P-6m2 (No. 187), 3 atoms in the conventional cell
Cell: a = 4.702 Å, c = 3.505 Å
Ho ×1; neighbours 6 Ag at 3.23 Å, 6 Sn at 3.23 Å, 8 Ho at 3.50–4.70 Å
Ag ×1; neighbours 3 Sn at 2.71 Å, 6 Ho at 3.23 Å, 2 Ag at 3.50 Å
Sn ×1; neighbours 3 Ag at 2.71 Å, 6 Ho at 3.23 Å
Volume 67.1 Å³ per formula unit, formation energy -1.83 eV per formula unit
Same arrangement of atoms: SmPdPb

HoAgSn2
Space group P4/mmm (No. 123), 4 atoms in the conventional cell
Cell: a = 4.556 Å, c = 4.326 Å
Ho ×1; neighbours 8 Sn at 3.14 Å, 4 Ag at 3.22 Å, 6 Ho at 4.33–4.56 Å
Ag ×1; neighbours 8 Sn at 3.14 Å, 4 Ho at 3.22 Å
Sn ×2; neighbours 4 Ag at 3.14 Å, 4 Ho at 3.14 Å, 4 Sn at 3.22 Å
Volume 89.8 Å³ per formula unit, formation energy -2.08 eV per formula unit
Same arrangement of atoms: YAgSn2, ScPt2Cd, TiZnGa2, CePd2Pt

HoAgSn
Space group P-3m1 (No. 164), 6 atoms in the conventional cell
Cell: a = 4.773 Å, c = 7.178 Å
Ho ×2; neighbours 6 Ag at 3.14–3.30 Å, 6 Sn at 3.15–3.60 Å, 8 Ho at 3.33–4.77 Å
Ag ×2; neighbours 3 Ag at 2.77 Å, 1 Sn at 3.05 Å, 6 Ho at 3.14–3.30 Å
Sn ×2; neighbours 3 Sn at 2.86 Å, 1 Ag at 3.05 Å, 6 Ho at 3.15–3.60 Å
Volume 70.8 Å³ per formula unit, formation energy -1.01 eV per formula unit
Same arrangement of atoms: SmAgSn, NdAgPb, PrCdIn, DyCdIn